Relaxed crystal structure (calculated, ±3 kJ/mol per atom)

### MgY4Bi4O12
Space group P1 (No. 1), 21 atoms in the conventional cell
Cell: a = 6.294 Å, b = 6.301 Å, c = 8.513 Å, α = 95.29 °, β = 90.78 °, γ = 93.23 °
Y ×1 at 0.9758 0.0044 0.1910; neighbours 6 O at 2.20–2.63 Å
Y ×1 at 0.4857 0.5899 0.7010; neighbours 6 O at 2.19–2.52 Å
Y ×1 at 0.5188 0.4659 0.1896; neighbours 6 O at 2.24–2.35 Å
Y ×1 at 0.0098 0.9950 0.6978; neighbours 6 O at 2.15–2.88 Å
Mg ×1 at 0.6241 0.2092 0.8556; neighbours 4 O at 1.99–2.09 Å
Bi ×1 at 0.9994 0.4337 0.5146; neighbours 4 O at 2.09–2.64 Å
Bi ×1 at 0.5407 0.9474 0.4459; neighbours 3 O at 2.15–2.67 Å
Bi ×1 at 0.4708 0.9366 0.0931; neighbours 5 O at 2.22–2.77 Å
Bi ×1 at 0.0377 0.5660 0.9849; neighbours 4 O at 2.12–2.77 Å
O ×1 at 0.2235 0.2759 0.6365; neighbours 1 Bi at 2.09 Å, 2 Y at 2.27–2.52 Å
O ×1 at 0.8784 0.0272 0.4446; neighbours 2 Bi at 2.16–2.64 Å, 2 Y at 2.25–2.33 Å
O ×1 at 0.0783 0.8928 0.9380; neighbours 2 Bi at 2.14–2.77 Å, 2 Y at 2.24–2.32 Å
O ×1 at 0.7948 0.6892 0.1302; neighbours 2 Bi at 2.12–2.67 Å, 2 Y at 2.25–2.27 Å
O ×1 at 0.5761 0.6102 0.4441; neighbours 1 Bi at 2.15 Å, 2 Y at 2.28 Å
O ×1 at 0.1687 0.7105 0.6259; neighbours 1 Bi at 2.13 Å, 2 Y at 2.15–2.28 Å
O ×1 at 0.7492 0.2148 0.0850; neighbours 1 Mg at 2.09 Å, 2 Y at 2.24–2.33 Å, 1 Bi at 2.41 Å
O ×1 at 0.4501 0.4534 0.9274; neighbours 1 Mg at 1.99 Å, 2 Y at 2.19–2.26 Å, 1 Bi at 2.77 Å
O ×1 at 0.7830 0.3797 0.7013; neighbours 1 Mg at 2.01 Å, 1 Bi at 2.15 Å, 2 Y at 2.35–2.88 Å
O ×1 at 0.2836 0.1900 0.2126; neighbours 2 Y at 2.20–2.24 Å, 1 Bi at 2.22 Å
O ×1 at 0.6632 0.9190 0.7438; neighbours 1 Mg at 2.01 Å, 2 Y at 2.25–2.30 Å, 1 Bi at 2.67 Å
O ×1 at 0.2300 0.6873 0.1873; neighbours 2 Bi at 2.15–2.32 Å, 2 Y at 2.35–2.63 Å
Volume 335.6 Å³ per formula unit, formation energy −4933 kJ/mol

---

Relaxed crystal structures (±1.2 kcal/mol per atom)

### Li2V3SbO8
Space group P31c (No. 159), 28 atoms in the conventional cell
Cell: a = 5.863 Å, c = 9.595 Å
Li ×2 at 0.3333 0.6667 0.0974; neighbours 4 O at 1.94 Å
Li ×2 at 0.0000 0.0000 0.0103; neighbours 4 O at 1.78–1.96 Å
V ×6 at 0.6563 0.8312 0.7856; neighbours 6 O at 1.95–2.09 Å, 2 V at 2.84 Å
Sb ×2 at 0.3333 0.6667 0.5110; neighbours 6 O at 1.97–2.04 Å
O ×2 at 0.3333 0.6667 0.8950; neighbours 1 Li at 1.94 Å, 3 V at 1.95 Å
O ×2 at 0.0000 0.0000 0.6957; neighbours 1 Li at 1.78 Å, 3 V at 1.95 Å
O ×6 at 0.1601 0.3327 0.4066; neighbours 1 Li at 1.96 Å, 1 Sb at 1.97 Å, 2 V at 2.06–2.09 Å
O ×6 at 0.0364 0.5269 0.6534; neighbours 1 Li at 1.95 Å, 2 V at 1.98–2.07 Å, 1 Sb at 2.04 Å
Volume 142.8 Å³ per formula unit, formation energy −762 kcal/mol
Same arrangement of atoms: Li2V3WO8

### Pr3Mn4Sn4
Space group Immm (No. 71), 22 atoms in the conventional cell
Cell: a = 4.585 Å, b = 7.409 Å, c = 15.107 Å
Pr ×2 at 0.5000 0.5000 0.0000; neighbours 6 Sn at 3.21–3.28 Å, 8 Mn at 3.74 Å, 6 Pr at 4.17–4.58 Å
Pr ×4 at 0.5000 0.0000 0.8735; neighbours 8 Sn at 3.29–3.95 Å, 6 Mn at 3.33 Å, 5 Pr at 3.82–4.58 Å
Mn ×8 at 0.5000 0.1885 0.6726; neighbours 4 Sn at 2.74–2.85 Å, 3 Mn at 2.79–3.40 Å, 5 Pr at 3.33–3.74 Å
Sn ×4 at 0.5000 0.5000 0.7830; neighbours 6 Mn at 2.77–2.85 Å, 5 Pr at 3.28–3.95 Å
Sn ×4 at 0.5000 0.6968 0.5000; neighbours 2 Mn at 2.74 Å, 1 Sn at 2.92 Å, 6 Pr at 3.21–3.32 Å
Volume 256.6 Å³ per formula unit, formation energy −142 kcal/mol

### Na3H18AsSe4O9
Space group P2_13 (No. 198), 140 atoms in the conventional cell
Cell: a = 12.036 Å
Na ×4 at 0.9003 0.5997 0.4003; neighbours 3 O at 2.33 Å, 3 Se at 3.10 Å
Na ×4 at 0.0510 0.4490 0.5510; neighbours 6 O at 2.38 Å
Na ×4 at 0.7927 0.7927 0.7927; neighbours 6 O at 2.34–2.38 Å
As ×4 at 0.9617 0.4617 0.0383; neighbours 4 Se at 2.31 Å
H ×12 at 0.9358 0.1890 0.3746; neighbours 1 O at 0.97 Å
H ×12 at 0.9454 0.2687 0.2747; neighbours 1 O at 0.97 Å
H ×12 at 0.8325 0.7412 0.0359; neighbours 1 O at 0.97 Å
H ×12 at 0.6946 0.5815 0.0184; neighbours 1 O at 0.97 Å
H ×12 at 0.7507 0.8386 0.0158; neighbours 1 O at 0.97 Å
H ×12 at 0.0759 0.1299 0.8576; neighbours 1 O at 0.97 Å
Se ×12 at 0.1478 0.0751 0.3515; neighbours 1 As at 2.31 Å, 1 Na at 3.10 Å
Se ×4 at 0.5728 0.9272 0.0728; neighbours 1 As at 2.32 Å
O ×12 at 0.8940 0.2427 0.3317; neighbours 2 H at 0.97 Å, 1 Na at 2.34 Å
O ×12 at 0.8186 0.8050 0.9884; neighbours 2 H at 0.97 Å, 2 Na at 2.38 Å
O ×12 at 0.0272 0.1282 0.9223; neighbours 2 H at 0.97 Å, 2 Na at 2.33–2.38 Å
Volume 435.9 Å³ per formula unit, formation energy −863 kcal/mol
Same arrangement of atoms: Na3H18SbS4O9

### Hg
Space group P6/mmm (No. 191), 1 atoms in the conventional cell
Cell: a = 3.087 Å, c = 2.910 Å
Hg ×1 at 0.0000 0.0000 0.0000; neighbours 8 Hg at 2.91–3.09 Å
Volume 24.0 Å³ per formula unit, formation energy 0 kcal/mol
Same arrangement of atoms: Mg, Ba, Si, Ni

### Mo5Si3
Space group I4/mcm (No. 140), 32 atoms in the conventional cell
Cell: a = 9.616 Å, c = 4.900 Å
Si ×8 at 0.1670 0.6670 0.0000; neighbours 10 Mo at 2.52–2.80 Å
Si ×4 at 0.0000 0.0000 0.7500; neighbours 2 Si at 2.45 Å, 8 Mo at 2.58 Å
Mo ×16 at 0.7237 0.5768 0.0000; neighbours 6 Si at 2.52–2.80 Å, 9 Mo at 2.71–3.22 Å
Mo ×4 at 0.0000 0.5000 0.7500; neighbours 10 Mo at 2.45–3.02 Å, 4 Si at 2.58 Å
Volume 113.3 Å³ per formula unit, formation energy −70 kcal/mol
Same arrangement of atoms: Nb5Ge3, Nb5Si3, Ta5Ge3, Dy5In3

### Nb4SiC3
Space group P6_3/mmc (No. 194), 16 atoms in the conventional cell
Cell: a = 3.159 Å, c = 22.975 Å
Nb ×4 at 0.6667 0.3333 0.9424; neighbours 6 C at 2.22–2.25 Å, 12 Nb at 3.06–3.21 Å
Nb ×4 at 0.0000 0.0000 0.8354; neighbours 3 C at 2.18 Å, 3 Si at 2.68 Å, 10 Nb at 3.06–3.92 Å
Si ×2 at 0.6667 0.3333 0.7500; neighbours 6 Nb at 2.68 Å
C ×2 at 0.0000 0.0000 0.0000; neighbours 6 Nb at 2.25 Å
C ×4 at 0.3333 0.6667 0.8873; neighbours 6 Nb at 2.18–2.22 Å
Volume 99.3 Å³ per formula unit, formation energy −122 kcal/mol